Relaxed crystal structures (computed, from a machine-learned potential, ±6 kJ/mol per atom)

### ThUH8C8O20
Space group C222 (No. 21), 76 atoms in the conventional cell
Cell: a = 8.054 Å, b = 10.266 Å, c = 10.004 Å
Th ×2 at 0.5000 0.0000 0.0000; neighbours 10 O at 2.48–2.53 Å
U ×2 at 0.0000 0.0000 0.5000; neighbours 10 O at 2.44–2.49 Å
H ×8 at 0.0836 0.7065 0.4579; neighbours 1 O at 0.97 Å
H ×8 at 0.9175 0.7971 0.0435; neighbours 1 O at 0.97 Å
C ×8 at 0.2023 0.0577 0.2214; neighbours 2 O at 1.24–1.26 Å, 1 C at 1.53 Å
C ×8 at 0.2943 0.9415 0.2822; neighbours 2 O at 1.24–1.26 Å, 1 C at 1.53 Å
O ×8 at 0.2484 0.9071 0.3976; neighbours 1 C at 1.26 Å, 1 U at 2.44 Å
O ×8 at 0.2475 0.0927 0.1058; neighbours 1 C at 1.26 Å, 1 Th at 2.48 Å
O ×4 at 0.0000 0.7611 0.5000; neighbours 2 H at 0.97 Å, 1 U at 2.45 Å
O ×4 at 0.0000 0.7423 0.0000; neighbours 2 H at 0.97 Å, 1 Th at 2.49 Å
O ×8 at 0.0906 0.1072 0.2894; neighbours 1 C at 1.24 Å, 1 U at 2.49 Å
O ×8 at 0.9063 0.3917 0.2144; neighbours 1 C at 1.24 Å, 1 Th at 2.53 Å
Volume 413.5 Å³ per formula unit, formation energy -5954 kJ/mol

---

### TiH3CO5
Space group P2_1 (No. 4), 80 atoms in the conventional cell
Cell: a = 9.306 Å, b = 9.584 Å, c = 9.397 Å, β = 112.53 °
Ti ×2 at 0.7114 0.1046 0.0808; neighbours 6 O at 1.80–2.24 Å
Ti ×2 at 0.4233 0.8965 0.7876; neighbours 6 O at 1.79–2.20 Å
Ti ×2 at 0.9227 0.6020 0.2870; neighbours 6 O at 1.79–2.21 Å
Ti ×2 at 0.2110 0.3938 0.5793; neighbours 6 O at 1.80–2.22 Å
H ×2 at 0.9585 0.2910 0.1876; neighbours 1 O at 0.97 Å
H ×2 at 0.3118 0.6943 0.5586; neighbours 1 O at 0.97 Å
H ×2 at 0.8087 0.8011 0.0568; neighbours 1 O at 0.97 Å
H ×2 at 0.4564 0.2081 0.6860; neighbours 1 O at 0.97 Å
H ×2 at 0.0063 0.1420 0.2747; neighbours 1 O at 0.99 Å
H ×2 at 0.1744 0.7975 0.5397; neighbours 1 O at 0.97 Å
H ×2 at 0.6661 0.7216 0.0649; neighbours 1 O at 0.97 Å
H ×2 at 0.5115 0.3569 0.7649; neighbours 1 O at 0.99 Å
H ×2 at 0.7295 0.4699 0.9133; neighbours 1 O at 0.96 Å
H ×2 at 0.6262 0.5827 0.8051; neighbours 1 O at 0.97 Å
H ×2 at 0.1178 0.9263 0.2966; neighbours 1 O at 0.97 Å
H ×2 at 0.2262 0.0413 0.3928; neighbours 1 O at 0.96 Å
C ×2 at 0.8623 0.1656 0.8649; neighbours 2 O at 1.25 Å, 1 C at 1.53 Å
C ×2 at 0.6393 0.8315 0.6379; neighbours 2 O at 1.25 Å, 1 C at 1.53 Å
C ×2 at 0.9321 0.0241 0.9331; neighbours 2 O at 1.25 Å, 1 C at 1.53 Å
C ×2 at 0.5717 0.9740 0.5713; neighbours 2 O at 1.25 Å, 1 C at 1.53 Å
O ×2 at 0.7598 0.2132 0.9061; neighbours 1 C at 1.25 Å, 1 Ti at 2.13 Å
O ×2 at 0.5923 0.7805 0.7352; neighbours 1 C at 1.25 Å, 1 Ti at 2.13 Å
O ×2 at 0.0869 0.7193 0.2283; neighbours 1 C at 1.25 Å, 1 Ti at 2.13 Å
O ×2 at 0.2628 0.2804 0.4076; neighbours 1 C at 1.25 Å, 1 Ti at 2.15 Å
O ×2 at 0.8812 0.9713 0.0257; neighbours 1 C at 1.25 Å, 1 Ti at 2.24 Å
O ×2 at 0.4772 0.0263 0.6219; neighbours 1 C at 1.25 Å, 1 Ti at 2.20 Å
O ×2 at 0.9684 0.4750 0.1131; neighbours 1 C at 1.26 Å, 1 Ti at 2.21 Å
O ×2 at 0.3801 0.5246 0.5244; neighbours 1 C at 1.25 Å, 1 Ti at 2.22 Å
O ×2 at 0.5924 0.2465 0.0980; neighbours 2 Ti at 1.80–1.83 Å
O ×2 at 0.9065 0.7509 0.4017; neighbours 2 Ti at 1.80–1.83 Å
O ×2 at 0.7512 0.0000 0.2521; neighbours 2 Ti at 1.80 Å
O ×2 at 0.2505 0.9984 0.7507; neighbours 2 Ti at 1.80 Å
O ×2 at 0.5665 0.9963 0.9367; neighbours 2 Ti at 1.79–1.83 Å
O ×2 at 0.0688 0.5000 0.4289; neighbours 2 Ti at 1.79–1.83 Å
O ×2 at 0.9200 0.2062 0.2162; neighbours 2 H at 0.97–0.99 Å, 1 Ti at 2.11 Å
O ×2 at 0.2864 0.7895 0.5759; neighbours 2 H at 0.97 Å, 1 Ti at 2.17 Å
O ×2 at 0.7736 0.7103 0.0764; neighbours 2 H at 0.97 Å, 1 Ti at 2.19 Å
O ×2 at 0.4219 0.2930 0.7195; neighbours 2 H at 0.97–0.99 Å, 1 Ti at 2.13 Å
O ×2 at 0.6479 0.4837 0.8135; neighbours 2 H at 0.96 Å
O ×2 at 0.1199 0.0097 0.3552; neighbours 2 H at 0.96 Å
Volume 96.8 Å³ per formula unit, formation energy -1708 kJ/mol

---

### TlHC2O4
Space group P2_1/c (No. 14), 32 atoms in the conventional cell
Cell: a = 10.402 Å, b = 6.304 Å, c = 6.171 Å, β = 94.47 °
Tl ×4 at 0.6943 0.9601 0.9442; neighbours 6 O at 2.68–3.09 Å
H ×4 at 0.1969 0.9357 0.5638; neighbours 1 O at 1.01 Å
C ×4 at 0.0100 0.9136 0.5881; neighbours 2 O at 1.21–1.31 Å, 1 C at 1.54 Å
C ×4 at 0.5570 0.0430 0.4390; neighbours 2 O at 1.25–1.27 Å, 1 C at 1.55 Å
O ×4 at 0.1292 0.8563 0.6391; neighbours 1 H at 1.01 Å, 1 C at 1.31 Å
O ×4 at 0.9196 0.8366 0.6723; neighbours 1 C at 1.21 Å, 1 Tl at 3.09 Å
O ×4 at 0.6679 0.9781 0.5084; neighbours 1 C at 1.27 Å, 2 Tl at 2.68–2.81 Å
O ×4 at 0.5327 0.1668 0.2838; neighbours 1 C at 1.25 Å, 3 Tl at 2.77–3.08 Å
Volume 100.9 Å³ per formula unit, formation energy -873 kJ/mol

---

### TlHCO2
Space group Pnna (No. 52), 20 atoms in the conventional cell
Cell: a = 6.635 Å, b = 7.926 Å, c = 5.663 Å
Tl ×4 at 0.2500 0.0000 0.2449; neighbours 4 O at 2.57–2.73 Å
H ×4 at 0.6634 0.7500 0.2500; neighbours 1 C at 1.10 Å
C ×4 at 0.1706 0.2500 0.7500; neighbours 1 H at 1.10 Å, 2 O at 1.26 Å
O ×8 at 0.0825 0.3297 0.5878; neighbours 1 C at 1.26 Å, 2 Tl at 2.57–2.73 Å
Volume 74.5 Å³ per formula unit, formation energy -450 kJ/mol

---

### TmH3C3O6
Space group R3m (No. 160), 39 atoms in the conventional cell
Cell: a = 10.246 Å, c = 3.915 Å
Tm ×3 at 0.6667 0.3333 0.3343; neighbours 9 O at 2.33–2.47 Å
H ×9 at 0.1606 0.3211 0.4784; neighbours 1 C at 1.09 Å
C ×9 at 0.1794 0.3588 0.2133; neighbours 1 H at 1.09 Å, 2 O at 1.25 Å
O ×9 at 0.1310 0.2621 0.9805; neighbours 1 C at 1.25 Å, 1 Tm at 2.33 Å
O ×9 at 0.5832 0.1664 0.8298; neighbours 1 C at 1.27 Å, 2 Tm at 2.44–2.47 Å
Volume 118.6 Å³ per formula unit, formation energy -2012 kJ/mol
Same arrangement of atoms: NdH3C3O6, TbH3C3O6, LaH3C3O6, YH3C3O6

---

### UH4C4O10
Space group C2/c (No. 15), 76 atoms in the conventional cell
Cell: a = 10.162 Å, b = 8.521 Å, c = 9.443 Å, β = 90.78 °
U ×4 at 0.5000 0.2545 0.2500; neighbours 10 O at 2.39–2.56 Å
H ×8 at 0.2163 0.1326 0.2694; neighbours 1 O at 0.97 Å
H ×8 at 0.7058 0.7596 0.1477; neighbours 1 O at 0.97 Å
C ×8 at 0.9343 0.9668 0.5251; neighbours 2 O at 1.24–1.26 Å, 1 C at 1.53 Å
C ×8 at 0.4483 0.9552 0.4569; neighbours 2 O at 1.25 Å, 1 C at 1.53 Å
O ×8 at 0.2592 0.2226 0.2267; neighbours 2 H at 0.97 Å, 1 U at 2.47 Å
O ×8 at 0.4074 0.0201 0.3463; neighbours 1 C at 1.25 Å, 1 U at 2.39 Å
O ×8 at 0.5870 0.1751 0.4960; neighbours 1 C at 1.25 Å, 1 U at 2.56 Å
O ×8 at 0.1050 0.9831 0.3570; neighbours 1 C at 1.26 Å, 1 U at 2.43 Å
O ×8 at 0.3782 0.3704 0.4464; neighbours 1 C at 1.24 Å, 1 U at 2.45 Å
Volume 204.4 Å³ per formula unit, formation energy -2897 kJ/mol